## Relaxed crystal structures (computed, ±0.05 eV/atom)

### LiLaV4O12
Space group P1 (No. 1), 18 atoms in the conventional cell
Cell: a = 5.195 Å, b = 5.563 Å, c = 8.556 Å, α = 87.50 °, β = 83.56 °, γ = 74.19 °
Li ×1; neighbours 5 O at 2.02–2.18 Å
La ×1; neighbours 8 O at 2.40–2.75 Å
V ×1; neighbours 4 O at 1.68–1.80 Å
V ×1; neighbours 5 O at 1.64–2.20 Å
V ×1; neighbours 4 O at 1.64–1.80 Å
V ×1; neighbours 6 O at 1.62–2.31 Å
O ×1; neighbours 2 V at 1.68–2.31 Å, 1 La at 2.49 Å
O ×1; neighbours 1 V at 1.62 Å, 1 La at 2.52 Å
O ×1; neighbours 1 V at 1.64 Å, 1 Li at 2.02 Å
O ×1; neighbours 1 V at 1.64 Å, 1 La at 2.45 Å
O ×1; neighbours 2 V at 1.80–1.90 Å, 1 La at 2.50 Å
O ×1; neighbours 2 V at 1.71–2.02 Å, 1 Li at 2.06 Å
O ×1; neighbours 2 V at 1.75–1.87 Å, 1 Li at 2.05 Å
O ×1; neighbours 2 V at 1.80–1.92 Å, 1 La at 2.41 Å
O ×1; neighbours 1 V at 1.66 Å, 1 La at 2.40 Å
O ×1; neighbours 2 V at 1.70–2.20 Å, 1 Li at 2.06 Å
O ×1; neighbours 1 V at 1.70 Å, 2 La at 2.59–2.75 Å
O ×1; neighbours 2 V at 1.69–2.00 Å, 1 Li at 2.18 Å
Volume 236.4 Å³ per formula unit, formation energy -2.577 eV/atom

### Mg2BiAsO6
Space group Cmcm (No. 63), 40 atoms in the conventional cell
Cell: a = 7.861 Å, b = 12.227 Å, c = 5.366 Å
Mg ×8; neighbours 5 O at 1.94–2.06 Å
Bi ×4; neighbours 4 O at 2.20 Å
As ×4; neighbours 4 O at 1.66–1.69 Å
O ×8; neighbours 1 As at 1.69 Å, 2 Mg at 2.04 Å
O ×8; neighbours 1 As at 1.66 Å, 1 Mg at 1.94 Å
O ×8; neighbours 2 Mg at 2.06 Å, 2 Bi at 2.20 Å
Volume 129.0 Å³ per formula unit, formation energy -2.163 eV/atom

### Er4Ir13Si9
Space group Pmmn (No. 59), 52 atoms in the conventional cell
Cell: a = 3.886 Å, b = 10.921 Å, c = 18.826 Å
Er ×4; neighbours 6 Si at 3.02–3.07 Å, 10 Ir at 3.06–3.43 Å, 4 Er at 3.89–4.14 Å
Er ×2; neighbours 6 Si at 3.00–3.03 Å, 12 Ir at 3.05–3.42 Å, 2 Er at 3.89 Å
Er ×2; neighbours 10 Ir at 2.98–3.39 Å, 6 Si at 3.04 Å, 4 Er at 3.89–4.06 Å
Si ×2; neighbours 6 Ir at 2.37–2.52 Å, 2 Er at 3.00 Å
Si ×4; neighbours 7 Ir at 2.34–2.56 Å, 2 Er at 3.03 Å
Si ×4; neighbours 5 Ir at 2.35–2.40 Å, 4 Er at 3.04–3.07 Å
Si ×2; neighbours 7 Ir at 2.36–2.49 Å, 2 Er at 3.04 Å
Si ×4; neighbours 6 Ir at 2.39–2.52 Å, 2 Er at 3.02 Å
Si ×2; neighbours 5 Ir at 2.36–2.41 Å, 4 Er at 3.05 Å
Ir ×4; neighbours 4 Si at 2.39–2.45 Å, 5 Ir at 2.74–2.86 Å, 3 Er at 3.10–3.38 Å
Ir ×2; neighbours 3 Si at 2.35 Å, 6 Er at 2.98–3.10 Å
Ir ×2; neighbours 4 Si at 2.40 Å, 4 Ir at 2.80 Å, 4 Er at 3.23–3.28 Å
Ir ×2; neighbours 5 Si at 2.36–2.52 Å, 6 Ir at 2.78–2.85 Å, 2 Er at 3.41 Å
Ir ×4; neighbours 4 Si at 2.34–2.56 Å, 5 Ir at 2.74–2.86 Å, 3 Er at 3.05–3.42 Å
Ir ×4; neighbours 4 Si at 2.39–2.42 Å, 4 Ir at 2.79–2.83 Å, 4 Er at 3.19–3.31 Å
Ir ×4; neighbours 4 Si at 2.36–2.49 Å, 5 Ir at 2.72–2.85 Å, 3 Er at 3.06–3.39 Å
Ir ×4; neighbours 5 Si at 2.37–2.52 Å, 6 Ir at 2.78–2.86 Å, 2 Er at 3.40–3.43 Å
Volume 399.5 Å³ per formula unit, formation energy -0.970 eV/atom

### Na10Y7TaP12O48
Space group P1 (No. 1), 234 atoms in the conventional cell
Cell: a = 9.088 Å, b = 15.709 Å, c = 22.344 Å, α = 89.71 °, β = 89.97 °, γ = 89.95 °
Na: neighbours 6 to 8 O at 2.15–3.05 Å
Y: neighbours 6 to 7 O at 2.13–2.97 Å
Ta: neighbours 6 O at 1.91–2.05 Å
P: neighbours 4 O at 1.50–1.59 Å
O: neighbours 1 P at 1.50–1.59 Å, 0 to 1 Ta at 1.91–2.05 Å, 0 to 2 Y at 2.13–2.97 Å, 0 to 3 Na at 2.15–3.05 Å
Volume 1063.3 Å³ per formula unit, formation energy -3.009 eV/atom

### Li2MnFeB2O6
Space group Cc (No. 9), 48 atoms in the conventional cell
Cell: a = 5.156 Å, b = 8.945 Å, c = 10.125 Å, β = 91.53 °
Li ×4; neighbours 4 O at 1.85–2.02 Å
Li ×4; neighbours 4 O at 1.92–2.02 Å
Mn ×4; neighbours 5 O at 2.06–2.24 Å
Fe ×4; neighbours 5 O at 1.96–2.22 Å
B ×4; neighbours 3 O at 1.37–1.39 Å
B ×4; neighbours 3 O at 1.38 Å
O ×4; neighbours 1 B at 1.38 Å, 1 Li at 1.95 Å, 1 Fe at 2.04 Å, 1 Mn at 2.24 Å
O ×4; neighbours 1 B at 1.39 Å, 1 Li at 1.96 Å, 1 Mn at 2.08 Å, 1 Fe at 2.17 Å
O ×4; neighbours 1 B at 1.38 Å, 1 Li at 1.91 Å, 1 Mn at 2.08 Å, 1 Fe at 2.22 Å
O ×4; neighbours 1 B at 1.39 Å, 1 Li at 1.92 Å, 1 Fe at 2.07 Å, 1 Mn at 2.21 Å
O ×4; neighbours 1 B at 1.38 Å, 2 Li at 1.93–2.02 Å, 1 Fe at 1.96 Å
O ×4; neighbours 1 B at 1.37 Å, 2 Li at 1.85–2.02 Å, 1 Mn at 2.06 Å
Volume 116.7 Å³ per formula unit, formation energy -2.368 eV/atom

### Ca2HfO4
Space group Pbca (No. 61), 28 atoms in the conventional cell
Cell: a = 5.635 Å, b = 5.761 Å, c = 11.822 Å
Ca ×8; neighbours 6 O at 2.25–2.68 Å
Hf ×4; neighbours 6 O at 2.07–2.10 Å
O ×8; neighbours 1 Hf at 2.07 Å, 3 Ca at 2.25–2.38 Å
O ×8; neighbours 2 Hf at 2.09 Å, 3 Ca at 2.35–2.68 Å
Volume 95.9 Å³ per formula unit, formation energy -3.560 eV/atom

### La21Mn8Sn7C12
Space group Fm-3m (No. 225), 192 atoms in the conventional cell
Cell: a = 16.441 Å
La ×48; neighbours 2 C at 2.59 Å, 2 Mn at 3.32 Å, 3 Sn at 3.41–3.91 Å, 9 La at 3.80–3.97 Å
La ×32; neighbours 3 C at 2.75 Å, 3 Mn at 3.16 Å, 3 Sn at 3.34 Å, 10 La at 3.79–4.38 Å
La ×4; neighbours 6 Sn at 3.46 Å, 8 La at 3.79 Å
Mn ×32; neighbours 3 C at 1.92 Å, 3 Mn at 2.43 Å, 6 La at 3.16–3.32 Å
Sn ×24; neighbours 9 La at 3.34–3.46 Å
Sn ×4; neighbours 12 La at 3.91 Å
C ×48; neighbours 2 Mn at 1.92 Å, 4 La at 2.59–2.75 Å
Volume 1111.1 Å³ per formula unit, formation energy -0.528 eV/atom
Same arrangement of atoms: La21Mn8C12Bi7, Pr21Fe8C12Bi7, La21Fe8Sn7C12, Ce21Fe8C12Bi7

### La2Sn2SiS5O24
Space group P1 (No. 1), 102 atoms in the conventional cell
Cell: a = 8.524 Å, b = 8.658 Å, c = 23.215 Å, α = 88.77 °, β = 88.81 °, γ = 61.97 °
La: neighbours 6 to 9 O at 2.14–3.37 Å, 0 to 1 Si at 3.01 Å
Si: neighbours 4 O at 1.59–1.65 Å, 0 to 1 La at 3.01 Å
Sn: neighbours 6 O at 1.89–2.18 Å
S: neighbours 4 O at 1.44–1.51 Å
O: neighbours 0 to 1 S at 1.44–1.51 Å, 0 to 2 La at 2.14–3.37 Å, 0 to 1 Sn at 1.89–2.18 Å, 0 to 1 Si at 1.59–1.65 Å
Volume 504.0 Å³ per formula unit, formation energy -2.102 eV/atom

## Relaxed crystal structure (±0.03 eV/atom)

### ZrNbO4
Space group C2/c (No. 15), 24 atoms in the conventional cell
Cell: a = 6.882 Å, b = 10.412 Å, c = 5.060 Å, β = 132.67 °
Zr ×4 at 0.0000 0.6183 0.7500; neighbours 8 O at 2.12–2.34 Å
Nb ×4 at 0.5000 0.6460 0.7500; neighbours 6 O at 1.97–2.28 Å
O ×8 at 0.7343 0.7207 0.2427; neighbours 2 Nb at 1.99–2.28 Å, 2 Zr at 2.17–2.34 Å
O ×8 at 0.2270 0.4656 0.1522; neighbours 1 Nb at 1.97 Å, 2 Zr at 2.12–2.19 Å
Volume 66.7 Å³ per formula unit, formation energy -3.185 eV/atom